Relaxed crystal structures (computed, ±1.2 kcal/mol per atom)

RbS
Space group P4/mmm (No. 123), 2 atoms in the conventional cell
Cell: a = 4.280 Å, c = 2.983 Å
Rb ×1 at 0.0000 0.0000 0.5000; neighbours 8 S at 3.37 Å
S ×1 at 0.5000 0.5000 0.0000; neighbours 8 Rb at 3.37 Å
Volume 54.7 Å³ per formula unit, formation energy -32 kcal/mol

ScReGe2
Space group Pbam (No. 55), 48 atoms in the conventional cell
Cell: a = 9.363 Å, b = 10.143 Å, c = 8.297 Å
Sc ×8 at 0.8293 0.4528 0.7455; neighbours 8 Ge at 2.74–2.98 Å, 4 Re at 3.10–3.14 Å, 5 Sc at 3.34–4.22 Å
Sc ×4 at 0.8345 0.1792 0.5000; neighbours 7 Ge at 2.82–2.98 Å, 6 Re at 3.13–3.23 Å, 4 Sc at 3.43 Å
Re ×8 at 0.5794 0.2468 0.7487; neighbours 6 Ge at 2.47–2.72 Å, 1 Re at 2.67 Å, 5 Sc at 3.10–3.23 Å
Re ×4 at 0.5000 0.5000 0.7439; neighbours 6 Ge at 2.60–2.63 Å, 2 Re at 2.67 Å, 4 Sc at 3.12 Å
Ge ×8 at 0.8277 0.1816 0.8482; neighbours 1 Ge at 2.52 Å, 3 Re at 2.55–2.60 Å, 3 Sc at 2.88 Å
Ge ×4 at 0.5371 0.1195 0.0000; neighbours 2 Re at 2.48 Å, 1 Ge at 2.52 Å, 4 Sc at 2.96–2.98 Å
Ge ×4 at 0.5415 0.1168 0.5000; neighbours 2 Re at 2.47 Å, 1 Ge at 2.49 Å, 6 Sc at 2.82–2.93 Å
Ge ×4 at 0.6348 0.4117 0.0000; neighbours 4 Re at 2.63–2.72 Å, 2 Sc at 2.82 Å
Ge ×4 at 0.6407 0.4020 0.5000; neighbours 4 Re at 2.61–2.66 Å, 5 Sc at 2.74–2.98 Å
Volume 65.7 Å³ per formula unit, formation energy -47 kcal/mol

LiVB2O5
Space group C2/c (No. 15), 72 atoms in the conventional cell
Cell: a = 10.273 Å, b = 9.766 Å, c = 9.110 Å, β = 115.73 °
Li ×4 at 0.5000 0.3547 0.2500; neighbours 4 O at 2.01–2.06 Å
Li ×4 at 0.5000 0.9160 0.2500; neighbours 4 O at 1.91–2.00 Å
V ×8 at 0.7773 0.1944 0.3502; neighbours 5 O at 1.89–2.20 Å
B ×8 at 0.7578 0.9931 0.1054; neighbours 3 O at 1.33–1.40 Å
B ×8 at 0.5582 0.1624 0.0158; neighbours 3 O at 1.35–1.41 Å
O ×8 at 0.7976 0.8712 0.0575; neighbours 1 B at 1.39 Å, 2 V at 1.92–2.20 Å, 1 Li at 2.06 Å
O ×8 at 0.8270 0.0350 0.2590; neighbours 1 B at 1.33 Å, 1 V at 1.93 Å
O ×8 at 0.5956 0.2170 0.1650; neighbours 1 B at 1.35 Å, 1 V at 1.91 Å, 1 Li at 2.01 Å
O ×8 at 0.5627 0.8060 0.1197; neighbours 1 B at 1.35 Å, 1 V at 1.89 Å, 1 Li at 1.91 Å
O ×8 at 0.6415 0.9376 0.4840; neighbours 2 B at 1.40 Å, 1 Li at 2.00 Å
Volume 102.9 Å³ per formula unit, formation energy -534 kcal/mol

C2H13Cl2FO8
Space group P-1 (No. 2), 52 atoms in the conventional cell
Cell: a = 8.765 Å, b = 9.015 Å, c = 9.735 Å, α = 67.36 °, β = 65.64 °, γ = 69.83 °
H ×2 at 0.7360 0.2767 0.4939; neighbours 1 O at 0.97 Å
H ×2 at 0.8565 0.2477 0.3337; neighbours 1 O at 0.97 Å
H ×2 at 0.5781 0.3600 0.3334; neighbours 1 O at 0.99 Å
H ×2 at 0.4386 0.2130 0.8720; neighbours 1 O at 0.99 Å
H ×2 at 0.8346 0.3445 0.6778; neighbours 1 H at 0.74 Å
H ×2 at 0.0783 0.0291 0.8330; neighbours 1 O at 0.97 Å
H ×2 at 0.1977 0.0894 0.9465; neighbours 1 O at 1.07 Å
H ×2 at 0.0850 0.6257 0.3719; neighbours 1 H at 0.74 Å
H ×2 at 0.2966 0.3614 0.5174; neighbours 1 O at 0.97 Å
H ×2 at 0.1361 0.2017 0.7573; neighbours 1 O at 0.99 Å
H ×2 at 0.7834 0.2347 0.0030
H ×2 at 0.6967 0.2617 0.0570
H ×2 at 0.2059 0.4649 0.6354; neighbours 1 O at 0.97 Å
C ×2 at 0.2509 0.1967 0.2087; neighbours 1 F at 1.34 Å, 1 C at 1.54 Å, 2 Cl at 1.75–1.77 Å
C ×2 at 0.1689 0.1236 0.1433; neighbours 2 O at 1.21–1.30 Å, 1 C at 1.54 Å
Cl ×2 at 0.1896 0.4128 0.1342; neighbours 1 C at 1.77 Å
Cl ×2 at 0.1802 0.1345 0.4147; neighbours 1 C at 1.75 Å
O ×2 at 0.2680 0.1023 0.0068; neighbours 1 H at 1.07 Å, 1 C at 1.30 Å
O ×2 at 0.0242 0.1008 0.2122; neighbours 1 C at 1.21 Å
O ×2 at 0.7632 0.3275 0.3811; neighbours 2 H at 0.97 Å
O ×2 at 0.6369 0.1781 0.7087; neighbours 1 O at 1.32 Å
O ×2 at 0.2161 0.3605 0.6220; neighbours 2 H at 0.97 Å
O ×2 at 0.4713 0.3623 0.3202; neighbours 1 H at 0.99 Å
O ×2 at 0.0993 0.1147 0.8552; neighbours 2 H at 0.97–0.99 Å
O ×2 at 0.5100 0.2829 0.7793; neighbours 1 H at 0.99 Å, 1 O at 1.32 Å
F ×2 at 0.4228 0.1521 0.1540; neighbours 1 C at 1.34 Å
Volume 315.4 Å³ per formula unit, formation energy -406 kcal/mol

MgGa
Space group Cm (No. 8), 12 atoms in the conventional cell
Cell: a = 12.304 Å, b = 3.115 Å, c = 6.222 Å, β = 102.88 °
Mg ×2 at 0.0217 0.0000 0.0506; neighbours 6 Ga at 2.90–2.96 Å, 6 Mg at 3.09–3.15 Å
Mg ×2 at 0.0441 0.0000 0.5653; neighbours 6 Ga at 2.95–3.05 Å, 6 Mg at 3.09–3.24 Å
Mg ×2 at 0.3396 0.0000 0.7049; neighbours 6 Ga at 2.88–3.27 Å, 6 Mg at 3.12–3.24 Å
Ga ×2 at 0.3674 0.0000 0.2395; neighbours 4 Ga at 2.84–2.98 Å, 6 Mg at 2.90–3.27 Å
Ga ×2 at 0.1955 0.5000 0.3532; neighbours 3 Ga at 2.70–2.84 Å, 6 Mg at 2.94–2.96 Å
Ga ×2 at 0.1978 0.5000 0.9197; neighbours 3 Ga at 2.70–2.98 Å, 6 Mg at 2.88–3.00 Å
Volume 38.7 Å³ per formula unit, formation energy -4 kcal/mol

CaSnGe2O6
Space group C2/c (No. 15), 40 atoms in the conventional cell
Cell: a = 10.652 Å, b = 9.834 Å, c = 5.479 Å, β = 102.67 °
Ca ×4 at 0.5000 0.1664 0.7500; neighbours 8 O at 2.26–2.75 Å
Sn ×4 at 0.5000 0.6142 0.7500; neighbours 4 O at 2.09–2.34 Å
Ge ×8 at 0.2867 0.8946 0.7238; neighbours 4 O at 1.70–1.83 Å
O ×8 at 0.3383 0.0214 0.9709; neighbours 2 Ge at 1.80–1.83 Å, 2 Ca at 2.72–2.75 Å
O ×8 at 0.3944 0.2281 0.3623; neighbours 1 Ge at 1.72 Å, 1 Sn at 2.09 Å, 1 Ca at 2.26 Å
O ×8 at 0.6335 0.3352 0.6381; neighbours 1 Ge at 1.70 Å, 1 Sn at 2.34 Å, 1 Ca at 2.35 Å
Volume 140.0 Å³ per formula unit, formation energy -496 kcal/mol

KUPO7F
Space group P2_1/c (No. 14), 44 atoms in the conventional cell
Cell: a = 6.776 Å, b = 8.599 Å, c = 13.226 Å, β = 115.96 °
K ×4 at 0.8210 0.2186 0.4467; neighbours 6 O at 2.72–3.00 Å, 1 F at 2.72 Å
U ×4 at 0.1090 0.4759 0.7636; neighbours 5 O at 1.78–2.38 Å, 2 F at 2.34 Å
P ×4 at 0.6187 0.6444 0.7730; neighbours 4 O at 1.50–1.69 Å
O ×4 at 0.3894 0.5827 0.7297; neighbours 1 P at 1.50 Å, 1 U at 2.32 Å, 1 K at 2.74 Å
O ×4 at 0.6268 0.7836 0.7062; neighbours 1 P at 1.50 Å, 1 U at 2.34 Å, 1 K at 2.82 Å
O ×4 at 0.2026 0.0262 0.7029; neighbours 1 P at 1.50 Å, 1 U at 2.38 Å, 1 K at 2.85 Å
O ×4 at 0.9672 0.4287 0.6179; neighbours 1 U at 1.78 Å, 1 K at 2.72 Å
O ×4 at 0.2525 0.5245 0.9087; neighbours 1 U at 1.78 Å, 1 K at 2.74 Å
O ×4 at 0.6936 0.7062 0.9063; neighbours 1 O at 1.34 Å, 1 P at 1.69 Å, 1 K at 3.00 Å
O ×4 at 0.5433 0.8004 0.9134; neighbours 1 O at 1.34 Å
F ×4 at 0.0185 0.7351 0.7070; neighbours 2 U at 2.34 Å, 1 K at 2.72 Å
Volume 173.2 Å³ per formula unit, formation energy -626 kcal/mol

BaTiO3
Space group C222_1 (No. 20), 60 atoms in the conventional cell
Cell: a = 5.727 Å, b = 9.858 Å, c = 13.909 Å
Ba ×8 at 0.0135 0.1659 0.9034; neighbours 12 O at 2.78–3.02 Å
Ba ×4 at 0.0000 0.4995 0.7500; neighbours 12 O at 2.84–2.87 Å
Ti ×8 at 0.0231 0.1683 0.1540; neighbours 6 O at 1.85–2.11 Å, 1 Ti at 2.68 Å
Ti ×4 at 0.4735 0.0000 0.5000; neighbours 6 O at 1.87–2.11 Å
O ×8 at 0.0004 0.3353 0.4196; neighbours 2 Ti at 1.94–1.98 Å, 4 Ba at 2.79–2.98 Å
O ×8 at 0.2532 0.9179 0.5808; neighbours 2 Ti at 1.87–2.06 Å, 4 Ba at 2.83–3.02 Å
O ×8 at 0.7746 0.7560 0.7473; neighbours 2 Ti at 1.89–2.11 Å, 4 Ba at 2.78–2.87 Å
O ×8 at 0.2509 0.9159 0.9193; neighbours 2 Ti at 1.85–2.11 Å, 4 Ba at 2.82–2.93 Å
O ×4 at 0.0000 0.0194 0.2500; neighbours 2 Ti at 1.99 Å, 4 Ba at 2.81–2.87 Å
Volume 65.4 Å³ per formula unit, formation energy -396 kcal/mol